# Crystal structures of K3YbF6 (computed, ±7 meV/atom)

A) I4/mmm, 214.1 Å³ per formula unit, relative energy 51 meV/atom
   K: 8 F at 2.62–3.44 Å
   K: 2 F at 2.39 Å
   Yb: 6 F at 2.11–2.15 Å
   F: 1 Yb at 2.11 Å, 2 K at 2.62 Å
   F: 1 Yb at 2.15 Å, 5 K at 2.39–3.44 Å

B) Fm-3m, 192.2 Å³ per formula unit, relative energy 0 meV/atom
   K: 12 F at 3.24 Å
   K: 6 F at 2.47 Å
   Yb: 6 F at 2.11 Å
   F: 1 Yb at 2.11 Å, 5 K at 2.47–3.24 Å

# Crystal structures of K3Zr (±3 kJ/mol)

a) Pm-3m, 198.1 Å³ per formula unit, energy above the lowest 2.2 kJ/mol
   K: 4 Zr at 4.12 Å, 8 K at 4.12 Å
   Zr: 12 K at 4.12 Å

b) I4/mmm, 199.7 Å³ per formula unit, energy above the lowest 0.0 kJ/mol
   K: 8 K at 4.13 Å, 4 Zr at 4.14 Å
   K: 4 Zr at 4.13 Å, 8 K at 4.14 Å
   Zr: 12 K at 4.13 Å

c) Fm-3m, 200.3 Å³ per formula unit, energy above the lowest 1.4 kJ/mol
   K: 10 K at 4.02–4.64 Å, 4 Zr at 4.02 Å
   K: 8 K at 4.02 Å, 6 Zr at 4.64 Å
   Zr: 14 K at 4.02–4.64 Å

# Crystal structures of K4Ag2MgV2S8 (±3 kcal/mol)

A) C2, 442.8 Å³ per formula unit, energy above the lowest 18.1 kcal/mol
   K: 5 to 8 S at 3.03–4.01 Å
   Mg: 4 S at 2.49–2.51 Å
   V: 4 S at 2.17–2.31 Å
   Ag: 4 S at 2.49–2.64 Å
   S: 1 V at 2.17–2.31 Å, 0 to 1 Mg at 2.49–2.51 Å, 1 Ag at 2.49–2.64 Å, 2 to 4 K at 3.03–4.01 Å
B) C2, 422.7 Å³ per formula unit, energy above the lowest 0.0 kcal/mol
   K: 8 S at 3.13–3.93 Å
   Mg: 4 S at 2.42–2.43 Å
   V: 4 S at 2.17–2.29 Å
   Ag: 4 S at 2.47–2.78 Å
   S: 1 V at 2.17–2.29 Å, 0 to 1 Mg at 2.42–2.43 Å, 1 Ag at 2.47–2.78 Å, 4 K at 3.13–3.93 Å